Crystal structures (calculated, from a machine-learned potential, ±1.2 kcal/mol per atom)

KCdB3H12
Space group C2 (No. 5), 544 atoms in the conventional cell
Cell: a = 24.964 Å, b = 17.651 Å, c = 17.653 Å, β = 134.99 °
Volume 171.9 Å³ per formula unit, formation energy -63 kcal/mol

---

Mo12P
Space group P-1 (No. 2), 26 atoms in the conventional cell
Cell: a = 6.803 Å, b = 7.624 Å, c = 8.108 Å, α = 98.98 °, β = 103.02 °, γ = 100.78 °
Mo ×2; neighbours 12 Mo at 2.67–3.13 Å, 2 P at 3.12–3.15 Å
Mo ×2; neighbours 13 Mo at 2.68–3.15 Å, 1 P at 2.69 Å
Mo ×2; neighbours 1 P at 2.65 Å, 13 Mo at 2.69–3.13 Å
Mo ×2; neighbours 1 P at 2.65 Å, 13 Mo at 2.68–3.14 Å
Mo ×2; neighbours 13 Mo at 2.69–3.14 Å, 1 P at 3.06 Å
Mo ×1; neighbours 14 Mo at 2.70–3.12 Å
Mo ×2; neighbours 12 Mo at 2.68–3.14 Å, 2 P at 2.73–3.12 Å
Mo ×2; neighbours 13 Mo at 2.68–3.15 Å, 1 P at 2.69 Å
Mo ×2; neighbours 13 Mo at 2.68–3.14 Å, 1 P at 3.17 Å
Mo ×2; neighbours 13 Mo at 2.68–3.13 Å, 1 P at 3.04 Å
Mo ×2; neighbours 12 Mo at 2.67–3.14 Å, 2 P at 2.71–2.75 Å
Mo ×1; neighbours 2 P at 2.63 Å, 12 Mo at 2.69–3.12 Å
Mo ×2; neighbours 14 Mo at 2.67–3.14 Å
P ×2; neighbours 14 Mo at 2.63–3.17 Å
Volume 196.9 Å³ per formula unit, formation energy -1 kcal/mol

* * *

Crystal structure (±0.7 kcal/mol per atom)

### Ba2Cu3AlO7
Space group P-1 (No. 2), 13 atoms in the conventional cell
Cell: a = 3.774 Å, b = 3.870 Å, c = 11.250 Å, α = 85.30 °, β = 85.78 °, γ = 88.17 °
Ba ×2 at 0.9615 0.9533 0.6917
Al ×1 at 0.0000 0.0000 0.0000
Cu ×2 at 0.4310 0.4206 0.8712
Cu ×1 at 0.5000 0.5000 0.5000
O ×1 at 0.5000 0.0000 0.5000
O ×2 at 0.9258 0.3745 0.8916
O ×2 at 0.3904 0.9110 0.8944
O ×2 at 0.4699 0.4617 0.6646
Volume 163.3 Å³ per formula unit, formation energy -555 kcal/mol